Relaxed crystal structures (calculated, machine-learned potential, ±0.07 eV/atom)

Ba2CuO4
Space group P2/m (No. 10), 7 atoms in the conventional cell
Cell: a = 3.989 Å, b = 3.819 Å, c = 7.027 Å, β = 102.55 °
Ba ×2 at 0.6161 0.5000 0.2714; neighbours 10 O at 2.67–3.13 Å
Cu ×1 at 0.0000 0.0000 0.0000; neighbours 4 O at 1.91–1.99 Å
O ×2 at 0.8898 0.0000 0.5760; neighbours 1 O at 1.52 Å, 6 Ba at 2.79–3.13 Å
O ×1 at 0.0000 0.5000 0.0000; neighbours 2 Cu at 1.91 Å, 4 Ba at 2.69–2.76 Å
O ×1 at 0.5000 0.0000 0.0000; neighbours 2 Cu at 1.99 Å, 4 Ba at 2.67 Å
Volume 104.5 Å³ per formula unit, formation energy -1.995 eV/atom

---

Na6Mg4Sn4Si3S9O48
Space group P1 (No. 1), 222 atoms in the conventional cell
Cell: a = 8.623 Å, b = 14.950 Å, c = 22.205 Å, α = 89.73 °, β = 89.78 °, γ = 90.00 °
Na: neighbours 5 to 8 O at 2.23–3.04 Å
Mg: neighbours 6 O at 1.85–2.52 Å
Si: neighbours 4 O at 1.56–1.67 Å
Sn: neighbours 6 O at 1.88–2.19 Å
S: neighbours 4 O at 1.43–1.52 Å
O: neighbours 0 to 1 S at 1.43–1.52 Å, 0 to 1 Mg at 1.85–2.52 Å, 0 to 2 Na at 2.23–3.04 Å, 0 to 1 Sn at 1.88–2.19 Å, 0 to 1 Si at 1.56–1.67 Å
Volume 954.1 Å³ per formula unit, formation energy -2.107 eV/atom

---

UTl3
Space group Pm-3m (No. 221), 4 atoms in the conventional cell
Cell: a = 4.668 Å
U ×1 at 0.0000 0.0000 0.0000; neighbours 12 Tl at 3.30 Å, 6 U at 4.67 Å
Tl ×3 at 0.0000 0.5000 0.5000; neighbours 8 Tl at 3.30 Å, 4 U at 3.30 Å
Volume 101.7 Å³ per formula unit, formation energy -0.101 eV/atom